Relaxed crystal structure (computed, ±5 kJ/mol per atom)

Mg3Ti
Space group Pm-3m (No. 221), 4 atoms in the conventional cell
Cell: a = 4.347 Å
Mg ×3 at 0.0000 0.5000 0.0000
Ti ×1 at 0.5000 0.5000 0.5000
Volume 82.2 Å³ per formula unit, formation energy 54 kJ/mol

Relaxed crystal structures (±1.2 kcal/mol per atom)

### MgTi2
Space group P-62m (No. 189), 6 atoms in the conventional cell
Cell: a = 5.132 Å, c = 4.902 Å
Mg ×2 at 0.6667 0.3333 0.5000
Ti ×3 at 0.0000 0.3284 0.0000
Ti ×1 at 0.0000 0.0000 0.5000
Volume 55.9 Å³ per formula unit, formation energy 15 kcal/mol

### MgTi2
Space group Amm2 (No. 38), 12 atoms in the conventional cell
Cell: a = 4.935 Å, b = 2.889 Å, c = 15.677 Å
Mg ×2 at 0.0000 0.0000 0.8939
Mg ×2 at 0.0000 0.5000 0.7240
Ti ×2 at 0.5000 0.0000 0.9998
Ti ×2 at 0.5000 0.0000 0.6598
Ti ×2 at 0.5000 0.5000 0.8349
Ti ×2 at 0.0000 0.0000 0.5552
Volume 55.9 Å³ per formula unit, formation energy 13 kcal/mol